Relaxed crystal structures (computed, machine-learned potential, ±5 kJ/mol per atom)

MgLa2Se4
Space group Pca2_1 (No. 29), 56 atoms in the conventional cell
Cell: a = 13.672 Å, b = 8.206 Å, c = 13.573 Å
La ×4 at 0.6085 0.3852 0.6846; neighbours 6 Se at 2.90–3.00 Å
La ×4 at 0.6264 0.8837 0.3258; neighbours 6 Se at 2.90–3.00 Å
La ×4 at 0.6351 0.1241 0.9928; neighbours 7 Se at 2.97–3.21 Å
La ×4 at 0.6379 0.6241 0.9942; neighbours 7 Se at 2.96–3.27 Å
Mg ×4 at 0.6084 0.8807 0.6934; neighbours 6 Se at 2.62–3.02 Å
Mg ×4 at 0.6251 0.3764 0.3192; neighbours 6 Se at 2.62–2.91 Å
Se ×4 at 0.5103 0.3821 0.8812; neighbours 1 Mg at 2.84 Å, 4 La at 2.97–3.11 Å
Se ×4 at 0.5289 0.8809 0.1277; neighbours 1 Mg at 2.85 Å, 4 La at 2.98–3.15 Å
Se ×4 at 0.5238 0.8645 0.8666; neighbours 2 Mg at 2.62–2.91 Å, 3 La at 2.96–3.13 Å
Se ×4 at 0.5464 0.3668 0.1411; neighbours 2 Mg at 2.65–3.02 Å, 3 La at 3.00–3.16 Å
Se ×4 at 0.7072 0.3720 0.4937; neighbours 1 Mg at 2.62 Å, 3 La at 2.92–2.97 Å
Se ×4 at 0.7070 0.8756 0.5266; neighbours 1 Mg at 2.64 Å, 3 La at 2.94–3.00 Å
Se ×4 at 0.7355 0.6267 0.7745; neighbours 2 Mg at 2.87–2.93 Å, 3 La at 2.90–3.27 Å
Se ×4 at 0.7289 0.1286 0.7757; neighbours 2 Mg at 2.85–2.91 Å, 3 La at 2.90–3.21 Å
Volume 190.4 Å³ per formula unit, formation energy -1360 kJ/mol

KMnAs
Space group P4/nmm (No. 129), 6 atoms in the conventional cell, origin choice 2
Cell: a = 4.399 Å, c = 7.715 Å
K ×2 at 0.7500 0.7500 0.6451; neighbours 5 As at 3.36–3.52 Å, 4 Mn at 3.51 Å, 8 K at 3.83–4.40 Å
Mn ×2 at 0.7500 0.2500 0.0000; neighbours 4 As at 2.64 Å, 4 Mn at 3.11 Å, 4 K at 3.51 Å
As ×2 at 0.7500 0.7500 0.1886; neighbours 4 Mn at 2.64 Å, 5 K at 3.36–3.52 Å
Volume 74.6 Å³ per formula unit, formation energy -177 kJ/mol

In2Sb
Space group P6_3/mmc (No. 194), 6 atoms in the conventional cell
Cell: a = 5.349 Å, c = 6.345 Å
In ×2 at 0.6667 0.3333 0.2500; neighbours 5 Sb at 3.09–3.17 Å, 6 In at 3.47 Å
In ×2 at 0.0000 0.0000 0.5000; neighbours 8 In at 3.17–3.47 Å, 6 Sb at 3.47 Å
Sb ×2 at 0.6667 0.3333 0.7500; neighbours 11 In at 3.09–3.47 Å
Volume 78.6 Å³ per formula unit, formation energy -5 kJ/mol

BaSiO3
Space group P2_12_12_1 (No. 19), 20 atoms in the conventional cell
Cell: a = 4.557 Å, b = 5.580 Å, c = 12.408 Å
Ba ×4 at 0.7289 0.3145 0.3579; neighbours 9 O at 2.62–3.58 Å
Si ×4 at 0.1749 0.8008 0.4265; neighbours 4 O at 1.60–1.66 Å
O ×4 at 0.2401 0.0780 0.4049; neighbours 1 Si at 1.60 Å, 4 Ba at 2.65–3.58 Å
O ×4 at 0.2431 0.6139 0.3325; neighbours 1 Si at 1.60 Å, 3 Ba at 2.62–2.90 Å
O ×4 at 0.6801 0.2201 0.9560; neighbours 2 Si at 1.66 Å, 2 Ba at 2.90–3.25 Å
Volume 78.9 Å³ per formula unit, formation energy -1625 kJ/mol

Relaxed crystal structures (±3 kJ/mol per atom)

### LiMn2O4
Space group Fdd2 (No. 43), 504 atoms in the conventional cell
Cell: a = 8.158 Å, b = 24.812 Å, c = 24.579 Å
Li ×8 at 0.2500 0.2500 0.3740
Li ×16 at 0.2489 0.5874 0.3745
Li ×8 at 0.2500 0.2500 0.0436
Li ×8 at 0.7500 0.2500 0.2039
Li ×16 at 0.2498 0.5802 0.0412
Li ×16 at 0.7455 0.5821 0.2109
Mn ×16 at 0.3743 0.6236 0.4990
Mn ×16 at 0.8763 0.2905 0.3337
Mn ×16 at 0.6266 0.2898 0.4210
Mn ×16 at 0.6238 0.5449 0.3335
Mn ×16 at 0.8751 0.5448 0.4155
Mn ×16 at 0.6300 0.2072 0.0022
Mn ×16 at 0.3722 0.2076 0.2465
Mn ×16 at 0.1312 0.1306 0.4160
Mn ×16 at 0.3681 0.1305 0.3325
O ×16 at 0.1102 0.2074 0.4233
O ×16 at 0.3868 0.2069 0.3257
O ×16 at 0.8945 0.3677 0.3279
O ×16 at 0.6070 0.3668 0.4206
O ×16 at 0.3903 0.5433 0.3280
O ×16 at 0.1071 0.5434 0.4205
O ×16 at 0.8948 0.2028 0.4985
O ×16 at 0.6029 0.2030 0.2459
O ×16 at 0.1375 0.3677 0.2558
O ×16 at 0.3630 0.3680 0.4933
O ×16 at 0.6374 0.2849 0.0051
O ×16 at 0.3645 0.2849 0.2440
O ×16 at 0.6378 0.5529 0.4122
O ×16 at 0.8609 0.5525 0.3364
O ×16 at 0.1397 0.1315 0.3395
O ×16 at 0.3591 0.1319 0.4092
O ×16 at 0.8617 0.2131 0.3423
O ×16 at 0.6438 0.2140 0.4221
Volume 69.1 Å³ per formula unit, formation energy -1413 kJ/mol

---

### Li4Fe3VO8
Space group P1 (No. 1), 16 atoms in the conventional cell
Cell: a = 5.022 Å, b = 5.481 Å, c = 6.388 Å, α = 89.11 °, β = 89.65 °, γ = 89.76 °
Li ×1 at 0.0076 0.0838 0.3769; neighbours 4 O at 1.92–2.02 Å
Li ×1 at 0.5035 0.4202 0.8735; neighbours 4 O at 1.91–2.01 Å
Li ×1 at 0.0071 0.5736 0.1211; neighbours 4 O at 1.91–2.03 Å
Li ×1 at 0.5047 0.9146 0.6285; neighbours 4 O at 1.92–2.04 Å
V ×1 at 0.5088 0.9093 0.1326; neighbours 4 O at 1.75–1.85 Å
Fe ×1 at 0.0089 0.0834 0.8733; neighbours 4 O at 1.86–1.92 Å
Fe ×1 at 0.4851 0.4302 0.3864; neighbours 4 O at 1.90–2.05 Å
Fe ×1 at 0.9996 0.5840 0.6232; neighbours 4 O at 1.86–1.90 Å
O ×1 at 0.6280 0.0712 0.8948; neighbours 1 V at 1.85 Å, 1 Fe at 1.92 Å, 2 Li at 2.01 Å
O ×1 at 0.6066 0.0775 0.3496; neighbours 1 V at 1.75 Å, 2 Li at 2.02–2.04 Å, 1 Fe at 2.04 Å
O ×1 at 0.1126 0.4081 0.8647; neighbours 2 Fe at 1.86–1.90 Å, 2 Li at 1.95 Å
O ×1 at 0.1053 0.4227 0.3803; neighbours 2 Fe at 1.87–1.91 Å, 2 Li at 1.91–1.92 Å
O ×1 at 0.6296 0.5826 0.6252; neighbours 2 Fe at 1.86–1.90 Å, 2 Li at 1.91 Å
O ×1 at 0.6124 0.6048 0.1176; neighbours 1 V at 1.75 Å, 2 Li at 1.95–1.99 Å, 1 Fe at 2.05 Å
O ×1 at 0.1112 0.9124 0.6354; neighbours 2 Fe at 1.87–1.89 Å, 2 Li at 1.96–1.98 Å
O ×1 at 0.1426 0.9216 0.1170; neighbours 1 V at 1.84 Å, 1 Fe at 1.90 Å, 2 Li at 2.01–2.03 Å
Volume 175.8 Å³ per formula unit, formation energy -3155 kJ/mol